Crystal structures (calculated, machine-learned potential, ±0.05 eV per atom)

### Ta10MoSi2Se8
Space group Pnnm (No. 58), 42 atoms in the conventional cell
Cell: a = 11.780 Å, b = 19.308 Å, c = 3.456 Å
Ta ×4 at 0.3376 0.7149 0.0000
Ta ×4 at 0.5637 0.6121 0.0000
Ta ×4 at 0.3231 0.1445 0.0000
Ta ×4 at 0.3236 0.5474 0.0000
Ta ×4 at 0.0472 0.7574 0.0000
Si ×4 at 0.0929 0.1296 0.0000
Mo ×2 at 0.0000 0.0000 0.0000
Se ×4 at 0.7135 0.7118 0.0000
Se ×4 at 0.2099 0.9439 0.0000
Se ×4 at 0.4573 0.8288 0.0000
Se ×4 at 0.1099 0.5523 0.0000
Volume 393.0 Å³ per formula unit, formation energy -16.44 eV per formula unit

### SnH10Br4O5
Space group C2/c (No. 15), 80 atoms in the conventional cell
Cell: a = 12.730 Å, b = 10.059 Å, c = 8.794 Å, β = 104.69 °
Sn ×4 at 0.0000 0.2593 0.2500
H ×8 at 0.1052 0.4214 0.5008
H ×8 at 0.1100 0.4929 0.3332
H ×8 at 0.0940 0.3123 0.7166
H ×8 at 0.2114 0.3605 0.7323
H ×8 at 0.9707 0.1343 0.6621
Br ×8 at 0.1442 0.2794 0.0969
Br ×8 at 0.6177 0.5974 0.4421
O ×8 at 0.0748 0.4259 0.3858
O ×8 at 0.1366 0.3902 0.7011
O ×4 at 0.0000 0.1927 0.7500
Volume 272.3 Å³ per formula unit, formation energy -20.94 eV per formula unit

### CoH4SeO5
Space group P2_1/c (No. 14), 44 atoms in the conventional cell
Cell: a = 5.535 Å, b = 12.406 Å, c = 7.664 Å, β = 114.79 °
Co ×4 at 0.2136 0.0628 0.4456
H ×4 at 0.3559 0.8799 0.2002
H ×4 at 0.1266 0.1802 0.1250
H ×4 at 0.9458 0.0835 0.0838
H ×4 at 0.4659 0.4320 0.3801
Se ×4 at 0.2916 0.6517 0.1192
O ×4 at 0.3846 0.8830 0.0835
O ×4 at 0.6144 0.1032 0.5537
O ×4 at 0.9754 0.6933 0.9967
O ×4 at 0.1316 0.1041 0.1617
O ×4 at 0.7901 0.4735 0.8252
Volume 119.4 Å³ per formula unit, formation energy -11.83 eV per formula unit

### SrCaNdSbO6
Space group P222 (No. 16), 40 atoms in the conventional cell
Cell: a = 8.248 Å, b = 8.264 Å, c = 8.375 Å
Sr ×1 at 0.0000 0.0000 0.5000
Sr ×1 at 0.5000 0.5000 0.5000
Sr ×1 at 0.0000 0.5000 0.0000
Sr ×1 at 0.0000 0.0000 0.0000
Ca ×1 at 0.5000 0.5000 0.0000
Ca ×1 at 0.5000 0.0000 0.5000
Ca ×1 at 0.5000 0.0000 0.0000
Ca ×1 at 0.0000 0.5000 0.5000
Nd ×4 at 0.7482 0.2489 0.2498
Sb ×4 at 0.2529 0.7498 0.7503
O ×4 at 0.3190 0.9787 0.7210
O ×4 at 0.4809 0.6855 0.7845
O ×4 at 0.2337 0.7884 0.9821
O ×4 at 0.1887 0.5196 0.7683
O ×4 at 0.0210 0.8072 0.7280
O ×4 at 0.2733 0.7178 0.5177
Volume 142.7 Å³ per formula unit, formation energy -28.92 eV per formula unit

### Na8Ca3ZrSi3S3O24
Space group P1 (No. 1), 126 atoms in the conventional cell
Cell: a = 9.133 Å, b = 9.238 Å, c = 21.861 Å, α = 90.37 °, β = 90.46 °, γ = 119.08 °
Na: neighbours 5 to 9 O at 2.18–3.05 Å
Ca: neighbours 6 to 8 O at 2.16–3.07 Å
Zr: neighbours 6 O at 1.93–2.28 Å
Si: neighbours 4 O at 1.58–1.69 Å
S: neighbours 4 O at 1.44–1.50 Å
O: neighbours 0 to 1 S at 1.44–1.50 Å, 0 to 2 Ca at 2.16–3.07 Å, 1 to 4 Na at 2.18–3.05 Å, 0 to 1 Si at 1.58–1.69 Å, 0 to 1 Zr at 1.93–2.28 Å
Volume 537.2 Å³ per formula unit, formation energy -109.02 eV per formula unit

### Rb2AgAlF6
Space group Fm-3m (No. 225), 40 atoms in the conventional cell
Cell: a = 8.434 Å
Rb ×8 at 0.7500 0.7500 0.2500
Al ×4 at 0.5000 0.0000 0.5000
Ag ×4 at 0.5000 0.5000 0.5000
F ×24 at 0.5000 0.5000 0.2142
Volume 150.0 Å³ per formula unit, formation energy -30.89 eV per formula unit
Same arrangement of atoms: Cs2KVF6, Cs2NaCrCl6